Lowest-energy products of mixtures of solids, 0 K (calculated, machine-learned potential)

3 RuSe2 + 4 Tm -> 3 Ru + 2 Tm2Se3
Formation energies (kJ/mol): RuSe2 -162.5; Tm 0.0; Ru 0.0; Tm2Se3 -1029.2.
ΔE = 3×(0.0) + 2×(-1029.2) − 3×(-162.5) − 4×(0.0) ≈ -1571 ± 50 kJ/mol

Tb2O3 + Pd: no products of lower energy found

AgI + FeI2: no products of lower energy found

2 GdN + 3 Hf -> 2 Gd + Hf3N2
Formation energies (kJ/mol): GdN -337.3; Hf 0.0; Gd 0.0; Hf3N2 -758.0.
ΔE = 2×(0.0) + 1×(-758.0) − 2×(-337.3) − 3×(0.0) ≈ -83 ± 60 kJ/mol

SiTe2 + 2 Sm2Te3 -> Si + 4 SmTe2
Formation energies (kJ/mol): SiTe2 7.4; Sm2Te3 -811.4; Si 0.0; SmTe2 -420.8.
ΔE = 1×(0.0) + 4×(-420.8) − 1×(7.4) − 2×(-811.4) ≈ -68 ± 50 kJ/mol

4 PtTe + 2 Ti -> PtTe2 + TiPt3 + TiTe2
Formation energies (kJ/mol): PtTe -59.3; Ti 0.0; PtTe2 -114.0; TiPt3 -328.2; TiTe2 -231.9.
ΔE = 1×(-114.0) + 1×(-328.2) + 1×(-231.9) − 4×(-59.3) − 2×(0.0) ≈ -437 ± 40 kJ/mol